## Crystal structures (computed, machine-learned potential, ±0.05 eV/atom)

### Sr2ScSbO6
Space group P2_1/c (No. 14), 20 atoms in the conventional cell
Cell: a = 5.670 Å, b = 5.658 Å, c = 9.795 Å, β = 125.30 °
Sr ×4; neighbours 12 O at 2.54–3.19 Å
Sc ×2; neighbours 6 O at 2.08 Å
Sb ×2; neighbours 6 O at 1.97 Å
O ×4; neighbours 1 Sb at 1.97 Å, 1 Sc at 2.08 Å, 4 Sr at 2.57–3.18 Å
O ×4; neighbours 1 Sb at 1.97 Å, 1 Sc at 2.08 Å, 4 Sr at 2.57–3.19 Å
O ×4; neighbours 1 Sb at 1.97 Å, 1 Sc at 2.08 Å, 4 Sr at 2.54–3.13 Å
Volume 128.2 Å³ per formula unit, formation energy -3.081 eV/atom

---

### Na2AlHSi3O9
Space group P-1 (No. 2), 32 atoms in the conventional cell
Cell: a = 7.158 Å, b = 7.249 Å, c = 8.619 Å, α = 80.09 °, β = 79.09 °, γ = 64.21 °
Na ×2; neighbours 6 O at 2.34–2.78 Å
Na ×2; neighbours 5 O at 2.25–2.53 Å
Al ×2; neighbours 4 O at 1.73–1.75 Å
Si ×2; neighbours 4 O at 1.60–1.63 Å
Si ×2; neighbours 4 O at 1.58–1.65 Å
Si ×2; neighbours 4 O at 1.59–1.65 Å
H ×2; neighbours 1 O at 1.02 Å
O ×2; neighbours 1 Si at 1.60 Å, 1 Al at 1.75 Å, 2 Na at 2.39–2.78 Å
O ×2; neighbours 1 Si at 1.58 Å, 2 Na at 2.25–2.37 Å
O ×2; neighbours 2 Si at 1.63–1.65 Å, 1 Na at 2.47 Å
O ×2; neighbours 1 Si at 1.62 Å, 1 Al at 1.75 Å, 1 Na at 2.37 Å
O ×2; neighbours 1 Si at 1.59 Å, 1 Al at 1.73 Å, 1 Na at 2.53 Å
O ×2; neighbours 2 Si at 1.62–1.65 Å, 1 Na at 2.37 Å
O ×2; neighbours 1 Si at 1.60 Å, 1 Al at 1.73 Å, 1 Na at 2.49 Å
O ×2; neighbours 1 H at 1.02 Å, 1 Si at 1.64 Å, 2 Na at 2.34–2.70 Å
O ×2; neighbours 2 Si at 1.60–1.64 Å
Volume 196.7 Å³ per formula unit, formation energy -2.891 eV/atom

---

### SiO2
Space group P2/m (No. 10), 84 atoms in the conventional cell
Cell: a = 12.282 Å, b = 8.364 Å, c = 15.013 Å, β = 106.20 °
Si ×4; neighbours 4 O at 1.60 Å
Si ×4; neighbours 4 O at 1.60 Å
Si ×4; neighbours 4 O at 1.60 Å
Si ×4; neighbours 4 O at 1.60 Å
Si ×4; neighbours 4 O at 1.60 Å
Si ×4; neighbours 4 O at 1.60 Å
Si ×4; neighbours 4 O at 1.60 Å
O ×4; neighbours 2 Si at 1.60 Å
O ×4; neighbours 2 Si at 1.61 Å
O ×4; neighbours 2 Si at 1.61 Å
O ×4; neighbours 2 Si at 1.60 Å
O ×2; neighbours 2 Si at 1.60 Å
O ×4; neighbours 2 Si at 1.60 Å
O ×2; neighbours 2 Si at 1.61 Å
O ×4; neighbours 2 Si at 1.60 Å
O ×2; neighbours 2 Si at 1.60 Å
O ×4; neighbours 2 Si at 1.60 Å
O ×2; neighbours 2 Si at 1.61 Å
O ×4; neighbours 2 Si at 1.60 Å
O ×4; neighbours 2 Si at 1.61 Å
O ×2; neighbours 2 Si at 1.60 Å
O ×2; neighbours 2 Si at 1.60 Å
O ×4; neighbours 2 Si at 1.61 Å
O ×2; neighbours 2 Si at 1.61 Å
O ×2; neighbours 2 Si at 1.61 Å
Volume 52.9 Å³ per formula unit, formation energy -3.161 eV/atom

---

### Li2MgSi
Space group Fm-3m (No. 225), 128 atoms in the conventional cell
Cell: a = 12.676 Å
Li ×32; neighbours 7 Li at 2.52–3.19 Å, 4 Si at 2.74–2.76 Å, 3 Mg at 3.15 Å
Li ×8; neighbours 4 Mg at 2.72 Å, 4 Li at 2.72 Å
Li ×24; neighbours 4 Li at 2.52 Å, 1 Si at 2.72 Å, 4 Mg at 3.03 Å
Mg ×32; neighbours 7 Li at 2.72–3.15 Å, 4 Si at 2.74–2.77 Å, 3 Mg at 3.19 Å
Si ×24; neighbours 4 Mg at 2.74 Å, 4 Li at 2.74 Å
Si ×4; neighbours 8 Mg at 2.77 Å
Si ×4; neighbours 14 Li at 2.72–2.76 Å
Volume 63.7 Å³ per formula unit, formation energy -0.248 eV/atom

---

### LiMn2B8O14
Space group Pm (No. 6), 25 atoms in the conventional cell
Cell: a = 6.389 Å, b = 5.128 Å, c = 6.499 Å, β = 116.89 °
Li ×1; neighbours 4 O at 1.84–1.98 Å
Mn ×1; neighbours 7 O at 2.13–2.64 Å
Mn ×1; neighbours 8 O at 2.16–2.45 Å
B ×1; neighbours 4 O at 1.42–1.62 Å
B ×1; neighbours 4 O at 1.43–1.59 Å
B ×2; neighbours 4 O at 1.44–1.55 Å
B ×2; neighbours 4 O at 1.42–1.57 Å
B ×1; neighbours 4 O at 1.42–1.61 Å
B ×1; neighbours 4 O at 1.44–1.56 Å
O ×1; neighbours 2 B at 1.46 Å, 1 Li at 1.84 Å, 2 Mn at 2.64 Å
O ×1; neighbours 2 B at 1.45–1.47 Å, 1 Mn at 2.13 Å
O ×1; neighbours 3 B at 1.54–1.62 Å
O ×1; neighbours 3 B at 1.57–1.59 Å, 1 Li at 1.91 Å
O ×2; neighbours 2 B at 1.42 Å, 1 Mn at 2.16 Å
O ×2; neighbours 2 B at 1.44–1.46 Å, 2 Mn at 2.17–2.45 Å
O ×1; neighbours 3 B at 1.52–1.61 Å
O ×2; neighbours 2 B at 1.42–1.44 Å, 1 Li at 1.98 Å, 1 Mn at 2.26 Å
O ×2; neighbours 2 B at 1.43–1.46 Å, 2 Mn at 2.20–2.43 Å
O ×1; neighbours 3 B at 1.55–1.56 Å
Volume 189.9 Å³ per formula unit, formation energy -2.448 eV/atom

---

### Na2Y4Sn4Si3S9O48
Space group P1 (No. 1), 210 atoms in the conventional cell
Cell: a = 8.722 Å, b = 14.902 Å, c = 23.172 Å, α = 90.17 °, β = 90.55 °, γ = 90.24 °
Na: neighbours 4 to 7 O at 2.25–3.05 Å
Y: neighbours 6 to 7 O at 2.04–2.75 Å
Si: neighbours 4 O at 1.58–1.66 Å
Sn: neighbours 6 O at 1.89–2.19 Å
S: neighbours 4 O at 1.44–1.51 Å
O: neighbours 0 to 1 Si at 1.58–1.66 Å, 0 to 1 Y at 2.04–2.75 Å, 0 to 1 Na at 2.25–3.05 Å, 0 to 1 Sn at 1.89–2.19 Å, 0 to 1 S at 1.44–1.51 Å
Volume 1003.9 Å³ per formula unit, formation energy -2.204 eV/atom

---

### PrAsSe
Space group Pnma (No. 62), 12 atoms in the conventional cell
Cell: a = 17.685 Å, b = 3.972 Å, c = 4.057 Å
Pr ×4; neighbours 5 Se at 2.95–3.06 Å, 4 As at 3.11–3.24 Å
As ×4; neighbours 2 As at 2.57 Å, 4 Pr at 3.11–3.24 Å
Se ×4; neighbours 5 Pr at 2.95–3.06 Å
Volume 71.2 Å³ per formula unit, formation energy -1.717 eV/atom

---

### AsBr5F6
Space group C2/c (No. 15), 48 atoms in the conventional cell
Cell: a = 12.564 Å, b = 8.798 Å, c = 10.955 Å, β = 101.84 °
As ×4; neighbours 6 F at 1.71–1.73 Å
Br ×8; neighbours 2 Br at 2.28–2.52 Å
Br ×8; neighbours 1 Br at 2.28 Å
Br ×4; neighbours 2 Br at 2.52 Å
F ×8; neighbours 1 As at 1.73 Å
F ×8; neighbours 1 As at 1.71 Å
F ×8; neighbours 1 As at 1.73 Å
Volume 296.3 Å³ per formula unit, formation energy -1.246 eV/atom